Relaxed crystal structures (computed, from a machine-learned potential, ±5 kJ/mol per atom)

ErNi5Si3
Space group Pnma (No. 62), 36 atoms in the conventional cell
Cell: a = 18.550 Å, b = 3.760 Å, c = 6.599 Å
Er ×4 at 0.6437 0.2500 0.1233; neighbours 8 Si at 2.88–3.74 Å, 12 Ni at 2.95–3.46 Å, 2 Er at 3.76 Å
Si ×4 at 0.9143 0.2500 0.9146; neighbours 7 Ni at 2.24–2.46 Å, 2 Er at 2.90 Å
Si ×4 at 0.7384 0.2500 0.6235; neighbours 7 Ni at 2.28–2.38 Å, 4 Er at 2.88–3.74 Å
Si ×4 at 0.9246 0.2500 0.3468; neighbours 7 Ni at 2.25–2.43 Å, 2 Er at 2.91 Å
Ni ×4 at 0.8001 0.2500 0.3163; neighbours 4 Si at 2.32–2.38 Å, 5 Ni at 2.53–2.71 Å, 3 Er at 2.95–3.17 Å
Ni ×4 at 0.9956 0.2500 0.6331; neighbours 4 Si at 2.30–2.40 Å, 5 Ni at 2.51–2.67 Å, 3 Er at 3.20–3.23 Å
Ni ×4 at 0.5143 0.2500 0.3832; neighbours 4 Si at 2.25–2.31 Å, 7 Ni at 2.49–3.05 Å, 1 Er at 2.95 Å
Ni ×4 at 0.6151 0.2500 0.6410; neighbours 5 Si at 2.29–2.46 Å, 8 Ni at 2.53–3.05 Å, 2 Er at 3.23–3.46 Å
Ni ×4 at 0.7937 0.2500 0.9326; neighbours 4 Si at 2.24–2.34 Å, 5 Ni at 2.53–2.88 Å, 3 Er at 3.01–3.05 Å
Volume 115.1 Å³ per formula unit, formation energy -619 kJ/mol

LiMg9B20
Space group P-1 (No. 2), 30 atoms in the conventional cell
Cell: a = 6.119 Å, b = 7.054 Å, c = 7.655 Å, α = 73.58 °, β = 78.48 °, γ = 64.30 °
Li ×1 at 0.0000 0.0000 0.0000; neighbours 12 B at 2.49 Å, 6 Mg at 3.03–3.06 Å
Mg ×1 at 0.5000 0.0000 0.0000; neighbours 12 B at 2.49 Å, 6 Mg at 3.04–3.51 Å, 2 Li at 3.06 Å
Mg ×2 at 0.2998 0.2006 0.3998; neighbours 12 B at 2.48 Å, 8 Mg at 3.06–3.51 Å
Mg ×2 at 0.3962 0.6045 0.1978; neighbours 12 B at 2.48–2.51 Å, 1 Li at 3.03 Å, 7 Mg at 3.03–3.52 Å
Mg ×2 at 0.8003 0.2002 0.3985; neighbours 12 B at 2.46–2.50 Å, 7 Mg at 3.06–3.52 Å
Mg ×2 at 0.0996 0.3954 0.8023; neighbours 12 B at 2.48–2.51 Å, 1 Li at 3.03 Å, 7 Mg at 3.03–3.51 Å
B ×2 at 0.9014 0.7663 0.8652; neighbours 3 B at 1.76 Å, 5 Mg at 2.47–2.51 Å, 1 Li at 2.49 Å
B ×2 at 0.2999 0.3668 0.0667; neighbours 3 B at 1.77 Å, 6 Mg at 2.49 Å
B ×2 at 0.2005 0.6333 0.9313; neighbours 3 B at 1.76 Å, 5 Mg at 2.46–2.50 Å, 1 Li at 2.50 Å
B ×2 at 0.7000 0.9680 0.2672; neighbours 3 B at 1.76 Å, 5 Mg at 2.47–2.50 Å, 1 Li at 2.49 Å
B ×2 at 0.6003 0.2337 0.1349; neighbours 3 B at 1.76 Å, 5 Mg at 2.47–2.50 Å, 1 Li at 2.49 Å
B ×2 at 0.9991 0.8350 0.3337; neighbours 3 B at 1.76 Å, 5 Mg at 2.48–2.49 Å, 1 Li at 2.49 Å
B ×2 at 0.0999 0.5671 0.4667; neighbours 3 B at 1.77 Å, 6 Mg at 2.49–2.51 Å
B ×2 at 0.1985 0.9679 0.2672; neighbours 3 B at 1.76 Å, 5 Mg at 2.47–2.50 Å, 1 Li at 2.49 Å
B ×2 at 0.5003 0.1660 0.6670; neighbours 3 B at 1.77 Å, 6 Mg at 2.49 Å
B ×2 at 0.4000 0.4336 0.5334; neighbours 3 B at 1.76 Å, 6 Mg at 2.49–2.51 Å
Volume 284.4 Å³ per formula unit, formation energy -445 kJ/mol

AlPS4
Space group P-42c (No. 112), 12 atoms in the conventional cell
Cell: a = 5.666 Å, c = 8.967 Å
Al ×2 at 0.0000 0.0000 0.7500; neighbours 4 S at 2.25 Å
P ×2 at 0.5000 0.0000 0.7500; neighbours 4 S at 2.05 Å
S ×8 at 0.7233 0.7963 0.6241; neighbours 1 P at 2.05 Å, 1 Al at 2.25 Å
Volume 143.9 Å³ per formula unit, formation energy -419 kJ/mol

Mg3Fe2O5
Space group P-1 (No. 2), 20 atoms in the conventional cell
Cell: a = 5.185 Å, b = 5.209 Å, c = 7.900 Å, α = 108.32 °, β = 102.88 °, γ = 100.23 °
Mg ×1 at 0.0000 0.0000 0.0000; neighbours 6 O at 2.06–2.11 Å
Mg ×1 at 0.5000 0.0000 0.5000; neighbours 6 O at 2.08–2.12 Å
Mg ×2 at 0.7985 0.6034 0.5989; neighbours 6 O at 2.06–2.13 Å
Mg ×2 at 0.3008 0.6036 0.1034; neighbours 6 O at 2.08–2.12 Å
Fe ×2 at 0.6055 0.2075 0.2010; neighbours 6 O at 2.06–2.23 Å
Fe ×2 at 0.1033 0.2013 0.7010; neighbours 6 O at 2.03–2.22 Å
O ×2 at 0.7373 0.9937 0.7518; neighbours 2 Fe at 2.07–2.19 Å, 4 Mg at 2.11–2.13 Å
O ×2 at 0.3411 0.2121 0.9466; neighbours 3 Fe at 2.03–2.23 Å, 3 Mg at 2.10 Å
O ×2 at 0.8597 0.2119 0.4621; neighbours 3 Fe at 2.05–2.20 Å, 3 Mg at 2.09–2.12 Å
O ×2 at 0.0509 0.6158 0.8561; neighbours 4 Mg at 2.06–2.13 Å, 2 Fe at 2.06–2.22 Å
O ×2 at 0.5379 0.6072 0.3551; neighbours 4 Mg at 2.06–2.10 Å, 2 Fe at 2.15–2.19 Å
Volume 95.1 Å³ per formula unit, formation energy -2339 kJ/mol

* * *

Relaxed crystal structure (±3 kJ/mol per atom)

MgHf8N8O4
Space group P1 (No. 1), 21 atoms in the conventional cell
Cell: a = 5.371 Å, b = 5.454 Å, c = 10.300 Å, α = 86.40 °, β = 81.28 °, γ = 61.71 °
Hf ×1 at 0.0494 0.5083 0.2889; neighbours 2 O at 2.14–2.16 Å, 4 N at 2.14–2.36 Å
Hf ×1 at 0.2410 0.8753 0.7832; neighbours 4 N at 2.11–2.20 Å, 2 O at 2.20–2.44 Å
Hf ×1 at 0.4644 0.1765 0.9730; neighbours 4 N at 2.04–2.49 Å, 2 O at 2.30–2.80 Å
Hf ×1 at 0.6646 0.1656 0.5496; neighbours 4 N at 2.01–2.31 Å, 2 O at 2.15–2.46 Å
Hf ×1 at 0.3388 0.8329 0.4741; neighbours 4 N at 2.09–2.29 Å, 2 O at 2.09–2.23 Å
Hf ×1 at 0.7267 0.1836 0.2535; neighbours 4 N at 2.06–2.24 Å, 2 O at 2.13–2.21 Å
Hf ×1 at 0.7836 0.5428 0.0062; neighbours 2 O at 2.17–2.25 Å, 4 N at 2.18–2.33 Å
Hf ×1 at 0.9290 0.5080 0.7080; neighbours 2 O at 2.07–2.25 Å, 4 N at 2.08–2.62 Å
Mg ×1 at 0.1576 0.8392 0.0568; neighbours 1 O at 2.06 Å, 3 N at 2.09–2.39 Å
N ×1 at 0.6901 0.4735 0.3906; neighbours 4 Hf at 2.09–2.31 Å
N ×1 at 0.0494 0.2288 0.1372; neighbours 4 Hf at 2.06–2.49 Å, 1 Mg at 2.11 Å
N ×1 at 0.9959 0.1368 0.6296; neighbours 4 Hf at 2.01–2.29 Å
N ×1 at 0.9828 0.8651 0.3936; neighbours 4 Hf at 2.13–2.24 Å
N ×1 at 0.8894 0.8390 0.8921; neighbours 4 Hf at 2.13–2.62 Å, 1 Mg at 2.39 Å
N ×1 at 0.4340 0.4513 0.1272; neighbours 1 Mg at 2.09 Å, 4 Hf at 2.12–2.36 Å
N ×1 at 0.5849 0.8470 0.6312; neighbours 4 Hf at 2.08–2.26 Å
N ×1 at 0.1455 0.2614 0.8638; neighbours 4 Hf at 2.04–2.21 Å
O ×1 at 0.8042 0.8173 0.1544; neighbours 1 Mg at 2.06 Å, 4 Hf at 2.13–2.80 Å
O ×1 at 0.3666 0.1784 0.3875; neighbours 4 Hf at 2.09–2.46 Å
O ×1 at 0.5791 0.4872 0.8521; neighbours 4 Hf at 2.17–2.30 Å
O ×1 at 0.2882 0.5395 0.6227; neighbours 4 Hf at 2.07–2.44 Å
Volume 262.5 Å³ per formula unit, formation energy -4272 kJ/mol